# ZLa2Mn3O9, Z = Ca, Sr and Ba, space group P-3c1 (No. 165) (computed, machine-learned potential, ±3 kJ/mol per atom)

compound,a (Å),c (Å),volume per formula unit (Å³),formation energy (kJ/mol)
CaLa2Mn3O9,5.455,13.152,169.5,-4145
SrLa2Mn3O9,5.478,13.244,172.1,-4162
BaLa2Mn3O9,5.518,13.368,176.3,-4125

---

# Polymorphs of La10Mn9O30 (±30 kJ/mol)

A) P-1, 579.9 Å³ per formula unit, energy above the lowest 8.0 kJ/mol; a = 7.802 Å, b = 9.352 Å, c = 9.458 Å, α = 81.4 °, β = 66.1 °, γ = 66.8 °
   La: 12 O at 2.39–3.22 Å
   Mn: 6 O at 1.83–2.07 Å
   O: 1 to 2 Mn at 1.83–2.07 Å, 4 La at 2.39–3.22 Å

B) P-1, 581.3 Å³ per formula unit, energy above the lowest 0.0 kJ/mol; a = 9.501 Å, b = 10.874 Å, c = 12.194 Å, α = 78.1 °, β = 75.9 °, γ = 74.3 °
   La: 12 O at 2.40–3.32 Å
   Mn: 6 O at 1.83–2.13 Å
   O: 1 to 2 Mn at 1.83–2.13 Å, 4 La at 2.40–3.32 Å

---

# Lowest-energy products of mixtures of solids, 0 K

LaN + NdN: no products of lower energy found
2 In2O3 + 3 Hf = 4 In + 3 HfO2   -361 ± 6 kcal/mol

---

# Reaction energies between solids at 0 K

4 LaN + 3 HfI4 → 4 LaI3 + Hf3N4   -13.54 ± 0.8 eV
CaTe + BaS → CaS + BaTe   -0.43 ± 0.12 eV
3 AgI + NdF3 → 3 AgF + NdI3   7.05 ± 0.07 eV
2 AlBr3 + Sc2Te3 → Al2Te3 + 2 ScBr3   -0.10 ± 0.4 eV
BeSe + BaS → BeS + BaSe   -0.45 ± 0.12 eV
3 BaF2 + Al2Te3 → 3 BaTe + 2 AlF3   -3.44 ± 0.4 eV
3 Rb2O + 2 LuBr3 → 6 RbBr + Lu2O3   -18.04 ± 0.3 eV
3 MgTe + 2 ScBr3 → 3 MgBr2 + Sc2Te3   -1.88 ± 0.4 eV
3 ZnTe + 2 YCl3 → 3 ZnCl2 + Y2Te3   3.27 ± 0.4 eV
4 AlF3 + 3 ZrCl4 → 4 AlCl3 + 3 ZrF4   4.42 ± 0.2 eV

---

# Lowest-energy products of mixtures of solids, 0 K

LaN + Nd → La + NdN
Formation energies (kcal/mol): LaN -65; Nd 0; La 0; NdN -73.
ΔE = 1×(0) + 1×(-73) − 1×(-65) − 1×(0) = -8 ± 6 kcal/mol

TmCl3 + HCl: no products of lower energy found

6 Cr2S3 + Mo → 4 Cr3S4 + MoS2
Formation energies (kcal/mol): Cr2S3 -105.8; Mo 0.0; Cr3S4 -144.3; MoS2 -66.4.
ΔE = 4×(-144.3) + 1×(-66.4) − 6×(-105.8) − 1×(0.0) ≈ -9 ± 20 kcal/mol

GaBr3 + SiBr4: no products of lower energy found

La2Se3 + Cr2Se3 → 2 LaCrSe3
Formation energies (kcal/mol): La2Se3 -265.5; Cr2Se3 -83.4; LaCrSe3 -178.6.
ΔE = 2×(-178.6) − 1×(-265.5) − 1×(-83.4) ≈ -8 ± 7 kcal/mol

AcI3 + NaI: no products of lower energy found

2 GeSe + W → 2 Ge + WSe2
Formation energies (kcal/mol): GeSe -11; W 0; Ge 0; WSe2 -44.
ΔE = 2×(0) + 1×(-44) − 2×(-11) − 1×(0) = -22 ± 4 kcal/mol

BiF3 + FeF3: no products of lower energy found

PbO2 + Hg → HgO + PbO
Formation energies (kcal/mol): PbO2 -65; Hg 0; HgO -21; PbO -52.
ΔE = 1×(-21) + 1×(-52) − 1×(-65) − 1×(0) = -8 ± 1.8 kcal/mol

ReO2 + TcO2: no products of lower energy found

---

# Bond lengths by coordination number

bond,neighbours,"average length, median (Å)","average length, middle 80% (Å)",crystals,example
La–N,6,2.60,2.45–2.69,17,LaGdN2
La–N,7,2.60,2.57–2.65,4,La4B2N5
La–N,8,2.65,2.60–2.72,13,La17Al4Si9N33